## Relaxed crystal structure (computed, ±1.2 kcal/mol per atom)

Cs2NaFeC6N6
Space group P2_1/c (No. 14), 32 atoms in the conventional cell
Cell: a = 7.262 Å, b = 7.851 Å, c = 12.891 Å, β = 123.43 °
Cs ×4 at 0.7722 0.4341 0.7505; neighbours 8 N at 3.19–3.77 Å
Na ×2 at 0.0000 0.5000 0.5000; neighbours 6 N at 2.43–2.47 Å
Fe ×2 at 0.5000 0.5000 0.0000; neighbours 6 C at 1.93 Å
C ×4 at 0.3743 0.5109 0.8240; neighbours 1 N at 1.17 Å, 1 Fe at 1.93 Å
C ×4 at 0.7394 0.1413 0.5263; neighbours 1 N at 1.17 Å, 1 Fe at 1.93 Å
C ×4 at 0.3331 0.2063 0.4705; neighbours 1 N at 1.17 Å, 1 Fe at 1.93 Å
N ×4 at 0.2994 0.5213 0.7176; neighbours 1 C at 1.17 Å, 1 Na at 2.43 Å, 2 Cs at 3.29–3.34 Å
N ×4 at 0.8842 0.2281 0.5436; neighbours 1 C at 1.17 Å, 1 Na at 2.47 Å, 3 Cs at 3.36–3.63 Å
N ×4 at 0.2317 0.3308 0.4522; neighbours 1 C at 1.17 Å, 1 Na at 2.47 Å, 3 Cs at 3.19–3.77 Å
Volume 306.7 Å³ per formula unit, formation energy -68 kcal/mol